Crystal structures (computed, ±0.05 eV per atom)

### ZnNi3Fe8O16
Space group Cm (No. 8), 112 atoms in the conventional cell
Cell: a = 11.822 Å, b = 11.770 Å, c = 8.326 Å, β = 90.01 °
Zn ×2 at 0.9964 0.0000 0.0022
Zn ×2 at 0.7504 0.0000 0.7450
Fe ×4 at 0.7494 0.2487 0.5040
Fe ×2 at 0.5010 0.0000 0.0020
Fe ×2 at 0.2487 0.0000 0.7490
Fe ×4 at 0.4992 0.7497 0.2472
Fe ×2 at 0.1225 0.0000 0.3785
Fe ×4 at 0.6234 0.7529 0.8706
Fe ×4 at 0.2487 0.8732 0.1248
Fe ×2 at 0.6251 0.0000 0.3792
Fe ×4 at 0.3752 0.7444 0.8712
Fe ×2 at 0.3762 0.0000 0.3805
Fe ×2 at 0.8736 0.0000 0.3754
Ni ×4 at 0.4992 0.1245 0.6250
Ni ×4 at 0.7492 0.1235 0.1250
Ni ×4 at 0.4992 0.6247 0.6246
O ×4 at 0.4972 0.8821 0.3754
O ×4 at 0.2497 0.8693 0.8837
O ×2 at 0.8847 0.0000 0.6082
O ×4 at 0.3684 0.2457 0.1177
O ×4 at 0.7478 0.8815 0.3728
O ×4 at 0.5011 0.3624 0.8688
O ×2 at 0.3670 0.0000 0.1337
O ×4 at 0.3785 0.7515 0.6332
O ×4 at 0.5017 0.3820 0.3750
O ×4 at 0.7488 0.1375 0.8825
O ×2 at 0.3764 0.0000 0.6156
O ×4 at 0.6303 0.2538 0.1176
O ×2 at 0.6136 0.0000 0.6102
O ×2 at 0.1226 0.0000 0.6142
O ×4 at 0.2505 0.8816 0.3685
O ×4 at 0.4983 0.1316 0.8733
O ×2 at 0.8649 0.0000 0.1415
O ×4 at 0.6201 0.7501 0.6327
O ×2 at 0.1383 0.0000 0.1380
O ×2 at 0.6267 0.0000 0.1365
Volume 289.6 Å³ per formula unit, formation energy -45.99 eV per formula unit

### Zn3Ni5Fe16O32
Space group P1 (No. 1), 56 atoms in the conventional cell
Cell: a = 8.343 Å, b = 8.346 Å, c = 8.353 Å, α = 90.09 °, β = 90.27 °, γ = 90.04 °
Zn ×1 at 0.9965 0.9985 0.0013
Zn ×1 at 0.5031 0.9974 0.4974
Zn ×1 at 0.7494 0.2533 0.2526
Fe ×1 at 0.5007 0.4961 0.0002
Fe ×1 at 0.9977 0.4963 0.4985
Fe ×1 at 0.2515 0.2501 0.7501
Fe ×1 at 0.7499 0.7536 0.7499
Fe ×1 at 0.2507 0.7525 0.2503
Fe ×1 at 0.1227 0.6243 0.8743
Fe ×1 at 0.8679 0.1288 0.6225
Fe ×1 at 0.3769 0.8757 0.8753
Fe ×1 at 0.1240 0.8752 0.6245
Fe ×1 at 0.1215 0.3722 0.1246
Fe ×1 at 0.6257 0.6243 0.3748
Fe ×1 at 0.6318 0.1291 0.8768
Fe ×1 at 0.1240 0.1248 0.3729
Fe ×1 at 0.3809 0.1259 0.1323
Fe ×1 at 0.3774 0.6216 0.6230
Fe ×1 at 0.8716 0.6282 0.1247
Ni ×1 at 0.3760 0.3748 0.3759
Ni ×1 at 0.6269 0.8748 0.1268
Ni ×1 at 0.8746 0.3761 0.8737
Ni ×1 at 0.8730 0.8746 0.3738
Ni ×1 at 0.6243 0.3753 0.6243
O ×1 at 0.6160 0.6245 0.6206
O ×1 at 0.3804 0.1164 0.8816
O ×1 at 0.8894 0.3902 0.1156
O ×1 at 0.1238 0.8815 0.3847
O ×1 at 0.8691 0.6255 0.3674
O ×1 at 0.1368 0.1364 0.1343
O ×1 at 0.3622 0.8607 0.6374
O ×1 at 0.6283 0.3684 0.8706
O ×1 at 0.1217 0.6191 0.1164
O ×1 at 0.1206 0.1167 0.6196
O ×1 at 0.6133 0.1185 0.1124
O ×1 at 0.8893 0.1176 0.3880
O ×1 at 0.8842 0.6243 0.8802
O ×1 at 0.3789 0.6236 0.3840
O ×1 at 0.3755 0.3854 0.6231
O ×1 at 0.3757 0.8823 0.1151
O ×1 at 0.8855 0.8822 0.6236
O ×1 at 0.6154 0.8825 0.8773
O ×1 at 0.6145 0.3915 0.3850
O ×1 at 0.1246 0.3848 0.8812
O ×1 at 0.3681 0.6305 0.8687
O ×1 at 0.3619 0.1318 0.3650
O ×1 at 0.8661 0.1336 0.8618
O ×1 at 0.6342 0.1322 0.6380
O ×1 at 0.6312 0.6249 0.1305
O ×1 at 0.1306 0.6296 0.6314
O ×1 at 0.8684 0.8584 0.1331
O ×1 at 0.8722 0.3683 0.6293
O ×1 at 0.3653 0.3684 0.1271
O ×1 at 0.1284 0.3683 0.3665
O ×1 at 0.1372 0.8613 0.8635
O ×1 at 0.6328 0.8570 0.3664
Volume 581.6 Å³ per formula unit, formation energy -93.06 eV per formula unit

### ZnNi7Fe16O32
Space group P1 (No. 1), 56 atoms in the conventional cell
Cell: a = 8.311 Å, b = 8.328 Å, c = 8.329 Å, α = 90.24 °, β = 90.02 °, γ = 90.03 °
Zn ×1 at 0.0035 0.9996 0.0021
Fe ×1 at 0.5031 0.5008 0.0005
Fe ×1 at 0.5042 0.9998 0.4999
Fe ×1 at 0.0028 0.5015 0.5001
Fe ×1 at 0.7477 0.2486 0.7499
Fe ×1 at 0.7465 0.7511 0.2494
Fe ×1 at 0.2464 0.7502 0.7491
Fe ×1 at 0.2466 0.2482 0.2495
Fe ×1 at 0.3761 0.1219 0.8739
Fe ×1 at 0.8749 0.8759 0.6267
Fe ×1 at 0.1245 0.3731 0.8748
Fe ×1 at 0.3758 0.6258 0.3748
Fe ×1 at 0.8721 0.6304 0.8765
Fe ×1 at 0.8748 0.1237 0.3726
Fe ×1 at 0.8713 0.3740 0.1278
Fe ×1 at 0.3787 0.3743 0.6222
Fe ×1 at 0.3720 0.8749 0.1256
Ni ×1 at 0.6253 0.3752 0.3752
Ni ×1 at 0.1248 0.6258 0.1262
Ni ×1 at 0.6250 0.8749 0.8750
Ni ×1 at 0.1253 0.8744 0.3748
Ni ×1 at 0.1259 0.1247 0.6238
Ni ×1 at 0.6247 0.1246 0.1256
Ni ×1 at 0.6254 0.6255 0.6244
O ×1 at 0.3776 0.6168 0.6176
O ×1 at 0.8819 0.3821 0.8815
O ×1 at 0.6141 0.8791 0.1202
O ×1 at 0.1156 0.1211 0.3797
O ×1 at 0.3739 0.8666 0.3693
O ×1 at 0.8676 0.1385 0.1371
O ×1 at 0.1351 0.3728 0.6330
O ×1 at 0.6335 0.6279 0.8696
O ×1 at 0.3773 0.1179 0.1165
O ×1 at 0.8783 0.1183 0.6171
O ×1 at 0.8771 0.6167 0.1174
O ×1 at 0.8772 0.8822 0.3829
O ×1 at 0.3767 0.8820 0.8815
O ×1 at 0.3768 0.3818 0.3821
O ×1 at 0.6162 0.3795 0.6213
O ×1 at 0.1161 0.3786 0.1158
O ×1 at 0.1157 0.8796 0.6207
O ×1 at 0.1162 0.6151 0.8782
O ×1 at 0.6155 0.6200 0.3794
O ×1 at 0.6149 0.1217 0.8792
O ×1 at 0.3691 0.3699 0.8672
O ×1 at 0.8728 0.3692 0.3690
O ×1 at 0.8684 0.8637 0.8631
O ×1 at 0.8723 0.6316 0.6324
O ×1 at 0.3730 0.6305 0.1333
O ×1 at 0.3737 0.1338 0.6315
O ×1 at 0.1400 0.8647 0.1348
O ×1 at 0.6340 0.8701 0.6292
O ×1 at 0.6329 0.3714 0.1296
O ×1 at 0.6339 0.1308 0.3716
O ×1 at 0.1393 0.1393 0.8661
O ×1 at 0.1358 0.6278 0.3715
Volume 576.5 Å³ per formula unit, formation energy -91.19 eV per formula unit

### FeNiP6
Space group C2/m (No. 12), 32 atoms in the conventional cell
Cell: a = 10.894 Å, b = 7.728 Å, c = 7.717 Å, β = 134.85 °
Fe ×4 at 0.2500 0.7500 0.0000
Ni ×4 at 0.2500 0.2500 0.5000
P ×4 at 0.6554 0.0000 0.8013
P ×4 at 0.1456 0.5000 0.5020
P ×8 at 0.5053 0.3554 0.6554
P ×8 at 0.1445 0.3499 0.1399
Volume 115.1 Å³ per formula unit, formation energy -3.29 eV per formula unit

### Fe4Ni5P3
Space group P1 (No. 1), 48 atoms in the conventional cell
Cell: a = 4.418 Å, b = 6.687 Å, c = 19.147 Å, α = 88.05 °, β = 83.51 °, γ = 70.93 °
Fe ×1 at 0.1400 0.1848 0.9905
Fe ×1 at 0.8063 0.1858 0.6567
Fe ×1 at 0.4743 0.1846 0.3239
Fe ×1 at 0.9771 0.8161 0.6767
Fe ×1 at 0.6465 0.8145 0.3434
Fe ×1 at 0.3170 0.8137 0.0098
Fe ×1 at 0.8212 0.9683 0.9387
Fe ×1 at 0.4827 0.9723 0.6057
Fe ×1 at 0.1515 0.9711 0.2726
Fe ×1 at 0.3910 0.0341 0.7283
Fe ×1 at 0.0602 0.0315 0.3954
Fe ×1 at 0.7297 0.0298 0.0617
Fe ×1 at 0.3909 0.3979 0.7760
Fe ×1 at 0.0641 0.3955 0.4426
Fe ×1 at 0.7318 0.3932 0.1093
Fe ×1 at 0.2298 0.6045 0.8907
Ni ×1 at 0.5614 0.3872 0.9827
Ni ×1 at 0.2288 0.3883 0.6482
Ni ×1 at 0.8968 0.3871 0.3151
Ni ×1 at 0.5935 0.6152 0.6835
Ni ×1 at 0.2629 0.6141 0.3499
Ni ×1 at 0.9325 0.6114 0.0171
Ni ×1 at 0.3452 0.9499 0.8705
Ni ×1 at 0.0095 0.9472 0.5379
Ni ×1 at 0.6782 0.9462 0.2046
Ni ×1 at 0.8309 0.0521 0.7959
Ni ×1 at 0.5002 0.0486 0.4629
Ni ×1 at 0.1685 0.0471 0.1299
Ni ×1 at 0.8917 0.6047 0.5574
Ni ×1 at 0.5610 0.6036 0.2240
Ni ×1 at 0.9225 0.3313 0.8680
Ni ×1 at 0.5896 0.3306 0.5342
Ni ×1 at 0.2575 0.3295 0.2013
Ni ×1 at 0.7847 0.6698 0.7986
Ni ×1 at 0.4509 0.6685 0.4655
Ni ×1 at 0.1206 0.6672 0.1322
P ×1 at 0.9379 0.3443 0.7464
P ×1 at 0.6078 0.3432 0.4135
P ×1 at 0.2752 0.3402 0.0808
P ×1 at 0.6939 0.6588 0.9195
P ×1 at 0.3557 0.6598 0.5862
P ×1 at 0.0244 0.6589 0.2529
P ×1 at 0.4548 0.2421 0.8853
P ×1 at 0.1195 0.2428 0.5514
P ×1 at 0.7875 0.2416 0.2186
P ×1 at 0.2457 0.7599 0.7812
P ×1 at 0.9137 0.7563 0.4480
P ×1 at 0.5828 0.7550 0.1147
Volume 132.8 Å³ per formula unit, formation energy -4.80 eV per formula unit

### Fe2NiP
Space group I-4 (No. 82), 32 atoms in the conventional cell
Cell: a = 9.026 Å, c = 4.405 Å
Fe ×8 at 0.8948 0.9197 0.2737
Fe ×8 at 0.7817 0.8235 0.7505
Ni ×8 at 0.4714 0.1368 0.0182
P ×8 at 0.4589 0.2085 0.5163
Volume 44.9 Å³ per formula unit, formation energy -1.33 eV per formula unit